# Crystal structures (calculated, from a machine-learned potential, ±0.05 eV/atom)

LiCr2P2O8
Space group Pc (No. 7), 26 atoms in the conventional cell
Cell: a = 4.819 Å, b = 8.107 Å, c = 9.689 Å, β = 115.40 °
Li ×2 at 0.1719 0.6651 0.1265; neighbours 4 O at 1.95–2.14 Å
Cr ×2 at 0.9697 0.0646 0.9847; neighbours 5 O at 1.90–2.00 Å
Cr ×2 at 0.5666 0.6078 0.5219; neighbours 5 O at 1.97–2.24 Å
P ×2 at 0.5510 0.0432 0.1671; neighbours 4 O at 1.52–1.57 Å
P ×2 at 0.8231 0.5794 0.3308; neighbours 4 O at 1.50–1.59 Å
O ×2 at 0.3574 0.1965 0.0802; neighbours 1 P at 1.57 Å, 2 Cr at 2.00–2.08 Å
O ×2 at 0.3090 0.0934 0.5906; neighbours 1 P at 1.55 Å, 1 Cr at 1.98 Å, 1 Li at 2.14 Å
O ×2 at 0.6504 0.0657 0.3372; neighbours 1 P at 1.52 Å, 1 Cr at 1.91 Å
O ×2 at 0.8408 0.9728 0.6416; neighbours 1 P at 1.52 Å, 1 Cr at 1.90 Å
O ×2 at 0.7244 0.7437 0.3877; neighbours 1 P at 1.59 Å, 2 Cr at 1.93–2.08 Å
O ×2 at 0.8436 0.5393 0.9587; neighbours 1 P at 1.54 Å, 1 Li at 1.99 Å, 1 Cr at 2.07 Å
O ×2 at 0.5514 0.5412 0.1787; neighbours 1 P at 1.53 Å, 1 Li at 1.95 Å, 1 Cr at 1.97 Å
O ×2 at 0.1169 0.3984 0.8138; neighbours 1 P at 1.50 Å, 1 Li at 2.01 Å, 1 Cr at 2.24 Å
Volume 171.0 Å³ per formula unit, formation energy -2.362 eV/atom

---

Dy11Sn10
Space group I4/mmm (No. 139), 84 atoms in the conventional cell
Cell: a = 11.527 Å, c = 16.768 Å
Dy ×16 at 0.6700 0.0000 0.6023; neighbours 7 Sn at 3.03–3.25 Å, 8 Dy at 3.43–4.10 Å
Dy ×16 at 0.5000 0.2486 0.6880; neighbours 7 Sn at 3.05–3.42 Å, 10 Dy at 3.63–4.56 Å
Dy ×8 at 0.3226 0.3226 0.5000; neighbours 7 Sn at 2.91–3.50 Å, 10 Dy at 3.85–4.10 Å
Dy ×4 at 0.0000 0.0000 0.6678; neighbours 9 Sn at 3.37–3.68 Å, 8 Dy at 3.78–3.96 Å
Sn ×16 at 0.2934 0.2934 0.8245; neighbours 2 Sn at 2.87–3.21 Å, 8 Dy at 3.03–3.50 Å
Sn ×8 at 0.1430 0.5000 0.5000; neighbours 8 Dy at 2.91–3.38 Å, 1 Sn at 3.30 Å
Sn ×8 at 0.1287 0.1287 0.5000; neighbours 4 Sn at 2.97–3.21 Å, 7 Dy at 3.16–3.51 Å
Sn ×4 at 0.0000 0.0000 0.8874; neighbours 9 Dy at 3.16–3.68 Å
Sn ×4 at 0.0000 0.5000 0.7500; neighbours 8 Dy at 3.05–3.16 Å
Volume 557.0 Å³ per formula unit, formation energy -0.883 eV/atom

---

Li3Ti2P3O12
Space group C2/m (No. 12), 80 atoms in the conventional cell
Cell: a = 8.109 Å, b = 5.379 Å, c = 18.466 Å, β = 90.21 °
Li ×4 at 0.9991 0.0000 0.6659; neighbours 6 O at 2.02–2.22 Å
Li ×4 at 0.6701 0.0000 0.4099; neighbours 4 O at 1.87–2.06 Å
Li ×4 at 0.6684 0.0000 0.7415; neighbours 4 O at 1.90–2.09 Å
Ti ×2 at 0.0000 0.0000 0.0000; neighbours 6 O at 1.95–2.12 Å
Ti ×4 at 0.0002 0.0000 0.8332; neighbours 6 O at 1.93–2.12 Å
Ti ×2 at 0.0000 0.0000 0.5000; neighbours 6 O at 2.01–2.06 Å
P ×4 at 0.6533 0.0000 0.2477; neighbours 4 O at 1.50–1.56 Å
P ×4 at 0.6507 0.0000 0.9149; neighbours 4 O at 1.51–1.56 Å
P ×4 at 0.6486 0.0000 0.5795; neighbours 4 O at 1.50–1.56 Å
O ×8 at 0.5397 0.2360 0.9169; neighbours 1 P at 1.56 Å, 2 Ti at 2.12 Å
O ×8 at 0.5362 0.2297 0.2443; neighbours 1 P at 1.56 Å, 1 Ti at 2.06 Å, 2 Li at 2.09–2.22 Å
O ×8 at 0.5313 0.2292 0.5776; neighbours 1 P at 1.56 Å, 1 Ti at 2.06 Å, 2 Li at 2.06–2.20 Å
O ×4 at 0.2360 0.0000 0.0198; neighbours 1 P at 1.51 Å, 1 Ti at 1.95 Å
O ×4 at 0.2460 0.0000 0.3540; neighbours 1 P at 1.50 Å, 2 Li at 1.90–2.02 Å
O ×4 at 0.7505 0.0000 0.8449; neighbours 1 P at 1.53 Å, 1 Li at 2.02 Å, 1 Ti at 2.04 Å
O ×4 at 0.7641 0.0000 0.1810; neighbours 1 P at 1.53 Å, 1 Ti at 1.93 Å
O ×4 at 0.2459 0.0000 0.6842; neighbours 1 P at 1.50 Å, 2 Li at 1.87–2.03 Å
O ×4 at 0.2469 0.0000 0.4898; neighbours 1 P at 1.54 Å, 1 Li at 1.97 Å, 1 Ti at 2.01 Å
Volume 201.4 Å³ per formula unit, formation energy -2.787 eV/atom

---

K3VSO3
Space group P2_1/m (No. 11), 16 atoms in the conventional cell
Cell: a = 6.529 Å, b = 5.832 Å, c = 8.716 Å, β = 102.89 °
K ×2 at 0.6862 0.7500 0.5315; neighbours 4 O at 2.72–2.88 Å, 3 S at 3.17–3.42 Å
K ×2 at 0.2487 0.2500 0.9965; neighbours 7 O at 2.82–3.53 Å, 1 S at 3.21 Å
K ×2 at 0.7866 0.2500 0.2793; neighbours 3 O at 2.60–2.64 Å, 3 S at 3.18–3.38 Å
V ×2 at 0.3023 0.7500 0.2079; neighbours 3 O at 1.69 Å, 1 S at 2.24 Å
S ×2 at 0.0544 0.7500 0.3489; neighbours 1 V at 2.24 Å, 7 K at 3.17–3.42 Å
O ×2 at 0.8130 0.2500 0.9862; neighbours 1 V at 1.69 Å, 4 K at 2.60–2.95 Å
O ×4 at 0.4536 0.9858 0.2564; neighbours 1 V at 1.69 Å, 5 K at 2.64–3.53 Å
Volume 161.8 Å³ per formula unit, formation energy -2.108 eV/atom

---

SrIrH4O2F6
Space group P2_1/c (No. 14), 56 atoms in the conventional cell
Cell: a = 6.479 Å, b = 10.007 Å, c = 11.000 Å, β = 106.31 °
Sr ×4 at 0.1990 0.7239 0.4474; neighbours 5 F at 2.41–2.66 Å, 3 O at 2.49–3.02 Å, 1 H at 2.82 Å
H ×4 at 0.7347 0.7976 0.4409; neighbours 1 O at 0.97 Å
H ×4 at 0.8292 0.7626 0.5819; neighbours 1 O at 0.96 Å
H ×4 at 0.8197 0.4470 0.8915; neighbours 1 H at 0.74 Å
H ×4 at 0.0666 0.9253 0.5880; neighbours 1 H at 0.74 Å, 1 Sr at 2.82 Å
Ir ×4 at 0.3592 0.0475 0.2661; neighbours 6 F at 1.89–1.96 Å
O ×4 at 0.8507 0.7498 0.4995; neighbours 2 H at 0.96 Å, 1 Sr at 2.49 Å
O ×4 at 0.5619 0.5382 0.5344; neighbours 1 O at 1.21 Å, 2 Sr at 2.94–3.02 Å
F ×4 at 0.1237 0.1769 0.2344; neighbours 1 Ir at 1.96 Å, 1 Sr at 2.50 Å
F ×4 at 0.1928 0.9388 0.3483; neighbours 1 Ir at 1.93 Å, 1 Sr at 2.41 Å
F ×4 at 0.5765 0.9149 0.3034; neighbours 1 Ir at 1.89 Å
F ×4 at 0.5376 0.1543 0.1884; neighbours 1 Ir at 1.94 Å, 1 Sr at 2.66 Å
F ×4 at 0.2113 0.9451 0.1143; neighbours 1 Ir at 1.96 Å, 1 Sr at 2.48 Å
F ×4 at 0.4954 0.1498 0.4200; neighbours 1 Ir at 1.96 Å, 1 Sr at 2.45 Å
Volume 171.1 Å³ per formula unit, formation energy -1.653 eV/atom

---

LaAu3F12
Space group R-3c (No. 167), 96 atoms in the conventional cell
Cell: a = 10.600 Å, c = 15.988 Å
La ×6 at 0.6667 0.3333 0.0833; neighbours 9 F at 2.41–2.45 Å
Au ×18 at 0.5897 0.5897 0.2500; neighbours 4 F at 1.89–1.93 Å
F ×36 at 0.5035 0.1861 0.1964; neighbours 1 Au at 1.91 Å, 1 La at 2.45 Å
F ×18 at 0.8944 0.5611 0.0833; neighbours 1 Au at 1.93 Å, 1 La at 2.41 Å
F ×18 at 0.9220 0.2553 0.4167; neighbours 1 Au at 1.89 Å
Volume 259.3 Å³ per formula unit, formation energy -1.873 eV/atom

---

KMnO2
Space group I4_1/amd (No. 141), 32 atoms in the conventional cell, origin choice 2
Cell: a = 6.283 Å, c = 10.300 Å
K ×8 at 0.0000 0.5000 0.0000; neighbours 6 O at 2.49–2.67 Å
Mn ×8 at 0.5000 0.5000 0.0000; neighbours 6 O at 1.98–2.53 Å
O ×16 at 0.0000 0.0582 0.2569; neighbours 3 Mn at 1.98–2.53 Å, 3 K at 2.49–2.67 Å
Volume 50.8 Å³ per formula unit, formation energy -1.813 eV/atom

---

AgI
Space group Fm-3m (No. 225), 8 atoms in the conventional cell
Cell: a = 6.034 Å
Ag ×4 at 0.5000 0.0000 0.0000; neighbours 6 I at 3.02 Å
I ×4 at 0.0000 0.0000 0.0000; neighbours 6 Ag at 3.02 Å
Volume 54.9 Å³ per formula unit, formation energy -0.308 eV/atom